## Polymorphs of FeSCl7 (computed, ±1.4 kcal/mol)

a) P2_1/c, 249.8 Å³ per formula unit, relative energy 0.1 kcal/mol
   Fe: 4 Cl at 2.19 Å
   S: 3 Cl at 1.98 Å
   Cl: 0 to 1 S at 1.98 Å, 0 to 1 Fe at 2.19 Å
b) P2_1/c, 248.0 Å³ per formula unit, relative energy 0.0 kcal/mol
   Fe: 4 Cl at 2.19–2.21 Å
   S: 3 Cl at 1.98 Å
   Cl: 0 to 1 Fe at 2.19–2.21 Å, 0 to 1 S at 1.98 Å


## Polymorphs of FeSO10 (±7 meV/atom)

a) P1, 178.5 Å³ per formula unit, energy above the lowest 0 meV/atom; a = 7.859 Å, b = 11.303 Å, c = 13.464 Å, α = 67.9 °, β = 84.5 °, γ = 75.1 °
   Fe: 4 to 6 O at 1.62–2.54 Å
   S: 4 O at 1.41–1.56 Å
   O: 0 to 1 S at 1.41–1.56 Å, 0 to 2 Fe at 1.62–2.54 Å, 0 to 2 O at 1.20–1.43 Å

b) P-1, 161.5 Å³ per formula unit, energy above the lowest 198 meV/atom; a = 7.326 Å, b = 12.587 Å, c = 12.591 Å, α = 116.3 °, β = 101.2 °, γ = 101.1 °
   Fe: 5 O at 1.63–2.11 Å
   S: 4 O at 1.42–1.52 Å
   O: 0 to 1 S at 1.42–1.52 Å, 0 to 1 Fe at 1.63–2.11 Å, 0 to 2 O at 1.23–1.43 Å

c) P-1, 172.6 Å³ per formula unit, energy above the lowest 155 meV/atom; a = 8.873 Å, b = 11.952 Å, c = 11.992 Å, α = 114.0 °, β = 104.4 °, γ = 104.2 °
   Fe: 5 O at 1.78–2.22 Å
   S: 4 O at 1.44–1.67 Å
   O: 0 to 1 S at 1.44–1.67 Å, 0 to 2 Fe at 1.78–2.22 Å, 0 to 2 O at 1.20–1.42 Å